## Crystal structures (calculated, from a machine-learned potential, ±0.03 eV per atom)

### Cs2CuCeCl6
Space group Fm-3m (No. 225), 40 atoms in the conventional cell
Cell: a = 10.533 Å
Cs ×8; neighbours 12 Cl at 3.73 Å
Ce ×4; neighbours 6 Cl at 2.72 Å
Cu ×4; neighbours 6 Cl at 2.54 Å
Cl ×24; neighbours 1 Cu at 2.54 Å, 1 Ce at 2.72 Å, 4 Cs at 3.73 Å
Volume 292.1 Å³ per formula unit, formation energy -21.69 eV per formula unit

### Cs2KCeCl6
Space group Fm-3m (No. 225), 40 atoms in the conventional cell
Cell: a = 11.282 Å
Cs ×8; neighbours 12 Cl at 3.99 Å
K ×4; neighbours 6 Cl at 2.92 Å
Ce ×4; neighbours 6 Cl at 2.72 Å
Cl ×24; neighbours 1 Ce at 2.72 Å, 1 K at 2.92 Å, 4 Cs at 3.99 Å
Volume 359.0 Å³ per formula unit, formation energy -24.69 eV per formula unit

### Cs2RbCeCl6
Space group Fm-3m (No. 225), 40 atoms in the conventional cell
Cell: a = 11.519 Å
Cs ×8; neighbours 12 Cl at 4.08 Å
Rb ×4; neighbours 6 Cl at 3.04 Å
Ce ×4; neighbours 6 Cl at 2.72 Å
Cl ×24; neighbours 1 Ce at 2.72 Å, 1 Rb at 3.04 Å, 4 Cs at 4.08 Å
Volume 382.2 Å³ per formula unit, formation energy -24.45 eV per formula unit